Crystal structures (calculated, ±0.03 eV/atom)

Mn6O5F7
Space group P1 (No. 1), 36 atoms in the conventional cell
Cell: a = 5.127 Å, b = 5.343 Å, c = 14.485 Å, α = 89.20 °, β = 83.15 °, γ = 89.87 °
Mn ×1 at 0.9548 0.0930 0.0002; neighbours 3 O at 1.85–2.08 Å, 3 F at 1.90–2.25 Å
Mn ×1 at 0.4860 0.8457 0.8333; neighbours 2 O at 1.86–1.89 Å, 4 F at 1.92–2.12 Å
Mn ×1 at 0.0357 0.1111 0.6723; neighbours 2 O at 1.87 Å, 4 F at 1.90–2.35 Å
Mn ×1 at 0.4860 0.9348 0.4966; neighbours 4 F at 2.02–2.58 Å, 2 O at 2.02–2.08 Å
Mn ×1 at 0.9488 0.0206 0.3277; neighbours 2 O at 1.80–1.98 Å, 4 F at 1.94–2.22 Å
Mn ×1 at 0.5000 0.1262 0.1578; neighbours 3 O at 1.86–1.96 Å, 3 F at 1.94–2.30 Å
Mn ×1 at 0.9826 0.5432 0.8333; neighbours 4 O at 1.89–1.94 Å, 2 F at 2.17 Å
Mn ×1 at 0.4313 0.4030 0.9909; neighbours 4 O at 1.89–1.97 Å, 2 F at 2.03–2.20 Å
Mn ×1 at 0.5569 0.4130 0.3366; neighbours 3 O at 1.87–1.93 Å, 3 F at 1.99–2.52 Å
Mn ×1 at 0.0952 0.4882 0.5021; neighbours 2 O at 1.81–1.93 Å, 4 F at 1.90–2.33 Å
Mn ×1 at 0.5409 0.4437 0.6700; neighbours 3 O at 1.88–1.96 Å, 3 F at 1.96–2.33 Å
Mn ×1 at 0.9840 0.5268 0.1537; neighbours 4 F at 2.02–2.28 Å, 3 O at 2.25–2.34 Å
O ×1 at 0.2377 0.2008 0.0832; neighbours 4 Mn at 1.86–2.34 Å
O ×1 at 0.7581 0.2191 0.2412; neighbours 4 Mn at 1.93–2.29 Å
O ×1 at 0.1247 0.3444 0.9279; neighbours 3 Mn at 1.85–1.94 Å
O ×1 at 0.8400 0.3678 0.7344; neighbours 3 Mn at 1.87–1.94 Å
O ×1 at 0.7048 0.1693 0.4086; neighbours 3 Mn at 1.80–2.02 Å
O ×1 at 0.7137 0.3266 0.0678; neighbours 4 Mn at 1.92–2.25 Å
O ×1 at 0.2680 0.3249 0.5976; neighbours 3 Mn at 1.89–1.96 Å
O ×1 at 0.3931 0.6014 0.4354; neighbours 3 Mn at 1.81–2.08 Å
O ×1 at 0.3246 0.5995 0.7665; neighbours 3 Mn at 1.88–1.92 Å
O ×1 at 0.6455 0.5971 0.8987; neighbours 3 Mn at 1.86–1.92 Å
F ×1 at 0.3598 0.0933 0.7516; neighbours 3 Mn at 1.92–2.33 Å
F ×1 at 0.6180 0.0835 0.9142; neighbours 3 Mn at 1.92–2.25 Å
F ×1 at 0.1946 0.1422 0.4163; neighbours 4 Mn at 2.02–2.52 Å
F ×1 at 0.7849 0.3135 0.5678; neighbours 3 Mn at 1.96–2.35 Å
F ×1 at 0.2816 0.4240 0.2509; neighbours 3 Mn at 1.99–2.30 Å
F ×1 at 0.2863 0.6904 0.0723; neighbours 2 Mn at 2.02 Å
F ×1 at 0.6326 0.7813 0.6074; neighbours 2 Mn at 2.02–2.04 Å
F ×1 at 0.7636 0.7087 0.2674; neighbours 3 Mn at 2.08–2.16 Å
F ×1 at 0.1371 0.8505 0.5862; neighbours 3 Mn at 1.91–2.33 Å
F ×1 at 0.1135 0.8498 0.9129; neighbours 3 Mn at 1.94–2.17 Å
F ×1 at 0.2574 0.9321 0.2441; neighbours 2 Mn at 1.94 Å
F ×1 at 0.9054 0.7016 0.4282; neighbours 3 Mn at 1.90–2.58 Å
F ×1 at 0.7881 0.8563 0.0870; neighbours 3 Mn at 1.90–2.28 Å
F ×1 at 0.8647 0.8729 0.7576; neighbours 3 Mn at 1.90–2.18 Å
Volume 197.0 Å³ per formula unit, formation energy -2.391 eV/atom

---

Mn3O4F2
Space group Cmmm (No. 65), 36 atoms in the conventional cell
Cell: a = 6.378 Å, b = 6.698 Å, c = 8.763 Å
Mn ×4 at 0.5000 0.5000 0.1830; neighbours 4 O at 1.80–1.93 Å, 2 F at 2.00 Å, 1 Mn at 2.78 Å
Mn ×2 at 0.0000 0.0000 0.5000; neighbours 4 O at 1.91 Å, 2 F at 2.04 Å, 2 Mn at 2.78 Å
Mn ×2 at 0.5000 0.0000 0.0000; neighbours 4 O at 1.91 Å, 2 F at 2.15 Å, 2 Mn at 2.78 Å
Mn ×4 at 0.5000 0.0000 0.3174; neighbours 4 O at 1.85–2.13 Å, 2 F at 1.97 Å, 1 Mn at 2.78 Å
O ×8 at 0.5000 0.3168 0.3326; neighbours 3 Mn at 1.80–2.13 Å
O ×8 at 0.3013 0.0000 0.1634; neighbours 3 Mn at 1.85–1.93 Å
F ×4 at 0.5000 0.3204 0.0000; neighbours 3 Mn at 2.00–2.15 Å
F ×4 at 0.3201 0.0000 0.5000; neighbours 3 Mn at 1.97–2.04 Å
Volume 93.6 Å³ per formula unit, formation energy -2.120 eV/atom

---

Mn3OF5
Space group Pmn2_1 (No. 31), 18 atoms in the conventional cell
Cell: a = 3.261 Å, b = 4.744 Å, c = 14.205 Å
Mn ×2 at 0.5000 0.7712 0.0062; neighbours 1 O at 1.75 Å, 5 F at 1.97–2.09 Å
Mn ×2 at 0.5000 0.7207 0.3340; neighbours 6 F at 2.06–2.16 Å
Mn ×2 at 0.5000 0.7912 0.6580; neighbours 2 O at 2.05 Å, 4 F at 2.13–2.17 Å
O ×2 at 0.0000 0.9705 0.5942; neighbours 3 Mn at 1.75–2.05 Å
F ×2 at 0.0000 0.9239 0.2740; neighbours 3 Mn at 2.08–2.13 Å
F ×2 at 0.0000 0.9508 0.9362; neighbours 3 Mn at 2.09–2.13 Å
F ×2 at 0.5000 0.4181 0.2301; neighbours 3 Mn at 2.06–2.17 Å
F ×2 at 0.5000 0.4376 0.5609; neighbours 3 Mn at 2.06–2.17 Å
F ×2 at 0.5000 0.4831 0.9064; neighbours 3 Mn at 1.97–2.16 Å
Volume 109.9 Å³ per formula unit, formation energy -2.722 eV/atom


Crystal structures (±0.03 eV per atom)

Mn6O7F5
Space group Pc (No. 7), 36 atoms in the conventional cell
Cell: a = 4.474 Å, b = 5.490 Å, c = 15.049 Å, β = 91.27 °
Mn ×2 at 0.0567 0.6418 0.5901
Mn ×2 at 0.0160 0.3277 0.7558
Mn ×2 at 0.9951 0.6530 0.9220
Mn ×2 at 0.5038 0.8503 0.4140
Mn ×2 at 0.4885 0.8636 0.0747
Mn ×2 at 0.4891 0.8611 0.7455
O ×2 at 0.2311 0.5996 0.6999
O ×2 at 0.2091 0.6080 0.3667
O ×2 at 0.2476 0.6220 0.0327
O ×2 at 0.2797 0.0905 0.6794
O ×2 at 0.2894 0.8926 0.5201
O ×2 at 0.7228 0.8778 0.9705
O ×2 at 0.7129 0.1203 0.8045
F ×2 at 0.2225 0.8922 0.8539
F ×2 at 0.7588 0.8762 0.6310
F ×2 at 0.7340 0.6263 0.8095
F ×2 at 0.7815 0.6154 0.4873
F ×2 at 0.7614 0.3584 0.6424
Volume 184.8 Å³ per formula unit, formation energy -39.80 eV per formula unit

Mn6O5F7
Space group C2 (No. 5), 36 atoms in the conventional cell
Cell: a = 8.758 Å, b = 6.893 Å, c = 7.044 Å, β = 109.44 °
Mn ×2 at 0.5000 0.8344 0.5000
Mn ×4 at 0.1642 0.8364 0.6489
Mn ×2 at 0.5000 0.8113 0.0000
Mn ×4 at 0.6505 0.3413 0.1650
O ×4 at 0.3830 0.8263 0.6784
O ×4 at 0.5603 0.3469 0.3685
O ×2 at 0.5000 0.5074 0.0000
F ×4 at 0.1779 0.1583 0.6913
F ×2 at 0.5000 0.1167 0.0000
F ×4 at 0.7534 0.8282 0.0501
F ×4 at 0.6565 0.0277 0.6791
Volume 200.5 Å³ per formula unit, formation energy -43.75 eV per formula unit

MnOF
Space group P2_1 (No. 4), 18 atoms in the conventional cell
Cell: a = 3.021 Å, b = 13.881 Å, c = 4.663 Å, β = 91.47 °
Mn ×2 at 0.2845 0.4998 0.2760
Mn ×2 at 0.2531 0.8308 0.1455
Mn ×2 at 0.2053 0.1673 0.2976
O ×2 at 0.7917 0.7652 0.9739
O ×2 at 0.7798 0.4350 0.1072
O ×2 at 0.2115 0.0685 0.5635
F ×2 at 0.6962 0.1042 0.0913
F ×2 at 0.2725 0.7345 0.4786
F ×2 at 0.2967 0.3947 0.6262
Volume 32.6 Å³ per formula unit, formation energy -7.01 eV per formula unit